Ca2SiO4 polymorphs (computed, machine-learned potential, ±1.1 kcal/mol)

a) C2/c, 90.1 Å³ per formula unit, energy above the lowest 9.7 kcal/mol; a = 16.358 Å, b = 5.373 Å, c = 9.962 Å, β = 124.6 °
   Ca: 6 to 7 O at 2.20–2.90 Å
   Si: 4 O at 1.59–1.66 Å
   O: 1 Si at 1.59–1.66 Å, 2 to 4 Ca at 2.20–2.90 Å
b) P2_1/c, 98.5 Å³ per formula unit, energy above the lowest 3.3 kcal/mol; a = 8.295 Å, b = 9.642 Å, c = 9.921 Å, β = 96.8 °
   Ca: 5 to 7 O at 2.21–2.74 Å
   Si: 4 O at 1.62–1.65 Å
   O: 1 Si at 1.62–1.65 Å, 2 to 4 Ca at 2.21–2.74 Å
c) P2_1/c, 85.1 Å³ per formula unit, energy above the lowest 2.6 kcal/mol; a = 5.489 Å, b = 6.722 Å, c = 10.358 Å, β = 117.0 °
   Ca: 8 O at 2.23–3.15 Å
   Si: 4 O at 1.60–1.64 Å
   O: 1 Si at 1.60–1.64 Å, 3 to 5 Ca at 2.23–3.15 Å
d) Pnma, 95.3 Å³ per formula unit, energy above the lowest 0.0 kcal/mol; a = 11.194 Å, b = 6.728 Å, c = 5.061 Å
   Ca: 6 O at 2.29–2.43 Å
   Si: 4 O at 1.62–1.65 Å
   O: 1 Si at 1.62–1.65 Å, 3 Ca at 2.29–2.43 Å

---

Ca2Si3O11 polymorphs (±2 kcal/mol)

a) P1, 232.1 Å³ per formula unit, relative energy 29.4 kcal/mol; a = 6.655 Å, b = 6.667 Å, c = 11.788 Å, α = 84.0 °, β = 73.9 °, γ = 67.5 °
   Ca: 7 O at 2.35–2.70 Å
   Si: 4 O at 1.59–1.68 Å
   O: 0 to 2 Si at 1.59–1.68 Å, 0 to 3 Ca at 2.35–2.70 Å, 0 to 2 O at 1.26 Å
b) Fdd2, 232.2 Å³ per formula unit, relative energy 29.5 kcal/mol; a = 7.390 Å, b = 45.350 Å, c = 11.088 Å
   Ca: 7 O at 2.34–2.71 Å
   Si: 4 O at 1.59–1.68 Å
   O: 0 to 2 Si at 1.59–1.68 Å, 0 to 3 Ca at 2.34–2.71 Å, 0 to 2 O at 1.26 Å
c) P1, 234.7 Å³ per formula unit, relative energy 0.0 kcal/mol; a = 6.598 Å, b = 6.671 Å, c = 12.042 Å, α = 83.9 °, β = 74.2 °, γ = 67.0 °
   Ca: 6 to 7 O at 2.33–2.63 Å
   Si: 4 O at 1.59–1.68 Å
   O: 0 to 2 Si at 1.59–1.68 Å, 0 to 3 Ca at 2.33–2.63 Å, 0 to 2 O at 1.21–1.45 Å

---

CaASi4O10 (P4/ncc), A = V, Cr, Mn, Fe, Co, Ni and Cu (±0.7 kcal/mol per atom)

| compound | a (Å) | c (Å) | volume per formula unit (Å³) | A–O distance (Å) | formation energy (kcal/mol) |
| --- | --- | --- | --- | --- | --- |
| CaVSi4O10 | 7.397 | 15.106 | 206.6 | 2.02 | -1133 |
| CaCrSi4O10 | 7.372 | 15.084 | 204.9 | 1.99 | -1141 |
| CaMnSi4O10 | 7.443 | 15.051 | 208.4 | 2.06 | -1143 |
| CaFeSi4O10 | 7.366 | 15.103 | 204.9 | 1.99 | -1119 |
| CaCoSi4O10 | 7.357 | 15.069 | 203.9 | 1.98 | -1104 |
| CaNiSi4O10 | 7.219 | 15.133 | 197.2 | 1.87 | -1102 |
| CaCuSi4O10 | 7.293 | 15.082 | 200.5 | 1.92 | -1091 |

---

CaMgSi2O6 polymorphs (±6 kJ/mol)

1) C2/c, 108.5 Å³ per formula unit, relative energy 0.0 kJ/mol; a = 9.715 Å, b = 8.875 Å, c = 5.232 Å, β = 105.8 °
   Ca: 8 O at 2.33–2.70 Å
   Mg: 6 O at 2.05–2.11 Å
   Si: 4 O at 1.58–1.68 Å
   O: 1 to 2 Si at 1.58–1.68 Å, 1 to 2 Ca at 2.33–2.70 Å, 0 to 2 Mg at 2.05–2.11 Å
2) C2/c, 123.4 Å³ per formula unit, relative energy 80.1 kJ/mol; a = 9.925 Å, b = 9.698 Å, c = 5.478 Å, β = 110.6 °
   Ca: 6 O at 2.27–2.42 Å
   Mg: 4 O at 1.93–2.00 Å
   Si: 4 O at 1.60–1.65 Å
   O: 1 to 2 Si at 1.60–1.65 Å, 0 to 1 Mg at 1.93–2.00 Å, 0 to 2 Ca at 2.27–2.42 Å
3) P2_1/c, 105.8 Å³ per formula unit, relative energy 86.8 kJ/mol; a = 9.696 Å, b = 8.209 Å, c = 5.318 Å, β = 90.4 °
   Ca: 8 O at 2.30–2.94 Å
   Mg: 6 O at 1.91–2.15 Å
   Si: 4 to 5 O at 1.58–1.87 Å
   O: 1 to 2 Si at 1.58–1.87 Å, 0 to 2 Mg at 1.91–2.15 Å, 1 to 2 Ca at 2.30–2.94 Å

---

Ca3M2Si3O12 (Ia-3d), M = Sc, Ti, Cr, Fe, Co and Cu (±0.7 kcal/mol per atom)

compound	a (Å)	volume per formula unit (Å³)	energy of formation (kcal/mol)
Ca3Sc2Si3O12	12.202	227.1	−1662
Ca3Ti2Si3O12	12.114	222.2	−1562
Ca3Cr2Si3O12	11.959	213.8	−1468
Ca3Fe2Si3O12	12.015	216.8	−1389
Ca3Co2Si3O12	12.013	216.7	−1303
Ca3Cu2Si3O12	11.928	212.1	−1211

---

Ca3X2Si3O12 (Ia-3d), X = Al, Ga and In (±0.03 eV/atom)

| compound | a (Å) | formation energy (eV/atom) |
| --- | --- | --- |
| Ca3Al2Si3O12 | 11.804 | -3.462 |
| Ca3Ga2Si3O12 | 11.937 | -3.149 |
| Ca3In2Si3O12 | 12.272 | -3.065 |

---

Crystal structures (±3 kJ/mol per atom)

### Na10Ca8SiS11O48
Space group P1 (No. 1), 234 atoms in the conventional cell
Cell: a = 9.074 Å, b = 15.794 Å, c = 22.286 Å, α = 89.57 °, β = 89.93 °, γ = 90.00 °
Na: neighbours 5 to 8 O at 2.21–3.04 Å
Ca: neighbours 6 to 8 O at 2.13–3.09 Å
Si: neighbours 4 O at 1.62–1.64 Å
S: neighbours 4 O at 1.45–1.50 Å
O: neighbours 0 to 1 S at 1.45–1.50 Å, 0 to 2 Ca at 2.13–3.09 Å, 0 to 3 Na at 2.21–3.04 Å, 0 to 1 Si at 1.62–1.64 Å
Volume 1064.6 Å³ per formula unit, formation energy -17752 kJ/mol

---

### Na6Ca4SiS5O24
Space group P1 (No. 1), 120 atoms in the conventional cell
Cell: a = 9.155 Å, b = 9.183 Å, c = 21.948 Å, α = 89.82 °, β = 89.24 °, γ = 60.32 °
Na: neighbours 6 to 8 O at 2.14–3.02 Å
Ca: neighbours 6 to 8 O at 2.17–3.14 Å
Si: neighbours 4 O at 1.61–1.65 Å
S: neighbours 4 O at 1.45–1.51 Å
O: neighbours 0 to 1 Si at 1.61–1.65 Å, 0 to 2 Ca at 2.17–3.14 Å, 0 to 3 Na at 2.14–3.02 Å, 0 to 1 S at 1.45–1.51 Å
Volume 534.4 Å³ per formula unit, formation energy -9272 kJ/mol

---

### Na4Ca2SiS2O12
Space group Cc (No. 9), 252 atoms in the conventional cell
Cell: a = 15.867 Å, b = 9.265 Å, c = 21.989 Å, β = 90.48 °
Na: neighbours 6 to 8 O at 2.17–3.04 Å
Ca: neighbours 6 to 7 O at 2.19–2.85 Å
Si: neighbours 4 O at 1.61–1.66 Å
S: neighbours 4 O at 1.46–1.49 Å
O: neighbours 0 to 1 Si at 1.61–1.66 Å, 1 to 2 Ca at 2.19–2.85 Å, 1 to 4 Na at 2.17–3.04 Å, 0 to 1 S at 1.46–1.49 Å
Volume 269.4 Å³ per formula unit, formation energy -5017 kJ/mol

---

### Na14Ca2Sn6Si9S3O48
Space group P1 (No. 1), 246 atoms in the conventional cell
Cell: a = 8.995 Å, b = 15.517 Å, c = 22.034 Å, α = 90.29 °, β = 90.19 °, γ = 90.09 °
Na: neighbours 5 to 9 O at 2.22–3.05 Å
Ca: neighbours 6 O at 2.16–2.57 Å
Si: neighbours 4 O at 1.58–1.68 Å
Sn: neighbours 6 O at 1.93–2.55 Å
S: neighbours 4 O at 1.45–1.51 Å
O: neighbours 0 to 1 Si at 1.58–1.68 Å, 0 to 1 Sn at 1.93–2.55 Å, 0 to 4 Na at 2.22–3.05 Å, 0 to 1 S at 1.45–1.51 Å, 0 to 1 Ca at 2.16–2.57 Å
Volume 1025.1 Å³ per formula unit, formation energy -19273 kJ/mol

---

### Na10Ca4Sn4Si5S7O48
Space group P1 (No. 1), 234 atoms in the conventional cell
Cell: a = 8.980 Å, b = 15.575 Å, c = 22.305 Å, α = 88.72 °, β = 89.60 °, γ = 89.69 °
Na: neighbours 5 to 9 O at 2.19–3.04 Å
Ca: neighbours 6 to 7 O at 2.13–3.03 Å
Si: neighbours 4 O at 1.57–1.71 Å
Sn: neighbours 6 O at 1.92–2.31 Å
S: neighbours 4 O at 1.43–1.54 Å
O: neighbours 0 to 1 Si at 1.57–1.71 Å, 0 to 1 Ca at 2.13–3.03 Å, 0 to 4 Na at 2.19–3.04 Å, 0 to 1 S at 1.43–1.54 Å, 0 to 1 Sn at 1.92–2.31 Å
Volume 1039.6 Å³ per formula unit, formation energy -17025 kJ/mol

---

### Na6Ca4Sn4Si3S9O48
Space group P1 (No. 1), 222 atoms in the conventional cell
Cell: a = 8.696 Å, b = 15.075 Å, c = 22.676 Å, α = 90.72 °, β = 90.10 °, γ = 90.40 °
Na: neighbours 4 to 8 O at 2.17–3.05 Å
Ca: neighbours 6 to 8 O at 2.10–3.07 Å
Si: neighbours 4 O at 1.57–1.69 Å
Sn: neighbours 6 O at 1.91–2.23 Å
S: neighbours 4 O at 1.43–1.52 Å
O: neighbours 0 to 1 S at 1.43–1.52 Å, 0 to 2 Ca at 2.10–3.07 Å, 0 to 2 Na at 2.17–3.05 Å, 0 to 1 Sn at 1.91–2.23 Å, 0 to 1 Si at 1.57–1.69 Å
Volume 990.8 Å³ per formula unit, formation energy -15476 kJ/mol

---

### Na6CaSn3Si4S2O24
Space group P1 (No. 1), 120 atoms in the conventional cell
Cell: a = 8.874 Å, b = 8.920 Å, c = 22.355 Å, α = 89.94 °, β = 89.65 °, γ = 60.29 °
Na: neighbours 5 to 8 O at 2.19–3.04 Å
Ca: neighbours 6 to 7 O at 2.20–3.08 Å
Si: neighbours 4 O at 1.57–1.66 Å
Sn: neighbours 6 O at 1.93–2.45 Å
S: neighbours 4 O at 1.44–1.51 Å
O: neighbours 0 to 1 S at 1.44–1.51 Å, 0 to 1 Ca at 2.20–3.08 Å, 0 to 4 Na at 2.19–3.04 Å, 0 to 1 Si at 1.57–1.66 Å, 0 to 1 Sn at 1.93–2.45 Å
Volume 512.3 Å³ per formula unit, formation energy -9159 kJ/mol

---

### Na10Ca6Sn2Si3S9O48
Space group P1 (No. 1), 234 atoms in the conventional cell
Cell: a = 9.090 Å, b = 15.517 Å, c = 22.363 Å, α = 90.84 °, β = 90.48 °, γ = 90.35 °
Na: neighbours 4 to 8 O at 2.22–3.05 Å
Ca: neighbours 6 to 8 O at 2.15–3.08 Å
Si: neighbours 4 O at 1.58–1.70 Å
Sn: neighbours 6 O at 1.90–2.41 Å
S: neighbours 4 O at 1.44–1.54 Å
O: neighbours 0 to 1 Si at 1.58–1.70 Å, 0 to 2 Ca at 2.15–3.08 Å, 0 to 3 Na at 2.22–3.05 Å, 0 to 1 S at 1.44–1.54 Å, 0 to 1 Sn at 1.90–2.41 Å
Volume 1051.3 Å³ per formula unit, formation energy -17398 kJ/mol

---

Crystal structure (±0.03 eV/atom)

### CaSi18O38
Space group C2/m (No. 12), 228 atoms in the conventional cell
Cell: a = 22.380 Å, b = 12.987 Å, c = 15.128 Å, β = 90.02 °
Ca ×4 at 0.0000 0.0000 0.1254
Si ×8 at 0.6668 0.7546 0.2506
Si ×8 at 0.7883 0.1218 0.2505
Si ×8 at 0.5450 0.1213 0.2505
Si ×8 at 0.8773 0.1221 0.1010
Si ×8 at 0.5003 0.2552 0.1009
Si ×8 at 0.1189 0.8817 0.6029
Si ×8 at 0.1226 0.1223 0.1004
Si ×8 at 0.5000 0.7380 0.6030
Si ×8 at 0.8813 0.8815 0.6028
O ×8 at 0.1423 0.1415 0.9997
O ×8 at 0.8662 0.8670 0.5000
O ×4 at 0.5000 0.2167 0.0000
O ×4 at 0.5000 0.7675 0.5000
O ×8 at 0.4497 0.6514 0.6224
O ×8 at 0.5541 0.3385 0.1176
O ×4 at 0.1003 0.0000 0.6224
O ×4 at 0.8920 0.0000 0.1179
O ×8 at 0.6678 0.6750 0.1666
O ×8 at 0.8283 0.1638 0.1670
O ×8 at 0.3364 0.3126 0.6600
O ×8 at 0.5045 0.1612 0.1667
O ×8 at 0.1764 0.8503 0.6597
O ×8 at 0.4872 0.8393 0.6601
O ×8 at 0.7283 0.8140 0.2484
O ×4 at 0.5413 0.0000 0.2483
O ×8 at 0.6069 0.1807 0.2402
O ×4 at 0.7870 0.0000 0.2387
O ×4 at 0.3351 0.0000 0.8007
O ×4 at 0.6662 0.0000 0.2890
O ×8 at 0.4426 0.6719 0.1212
O ×8 at 0.5634 0.3103 0.6313
O ×4 at 0.1150 0.0000 0.1209
O ×4 at 0.8741 0.0000 0.6316
Volume 1099.3 Å³ per formula unit, formation energy -2.961 eV/atom

---

CaMg6SiO8 polymorphs (±7 meV/atom)

a) Cm, 170.6 Å³ per formula unit, relative energy 0 meV/atom; a = 5.985 Å, b = 6.131 Å, c = 9.309 Å, β = 92.6 °
   Ca: 6 O at 2.19–2.59 Å
   Mg: 5 to 6 O at 2.00–2.22 Å
   Si: 3 O at 1.66–2.01 Å
   O: 1 to 6 Mg at 2.00–2.22 Å, 0 to 2 Ca at 2.19–2.59 Å, 0 to 1 Si at 1.66–2.01 Å
b) Amm2, 164.8 Å³ per formula unit, relative energy 59 meV/atom; a = 8.391 Å, b = 6.358 Å, c = 6.180 Å
   Ca: 6 O at 2.20–2.22 Å
   Mg: 4 to 6 O at 2.07–2.26 Å
   Si: 4 O at 1.69–2.00 Å
   O: 0 to 1 Si at 1.69–2.00 Å, 3 to 6 Mg at 2.07–2.26 Å, 0 to 2 Ca at 2.20–2.22 Å

---

CaSi polymorphs

1) Pnma, 50.2 Å³ per formula unit, energy above the lowest 271 meV/atom; a = 14.417 Å, b = 3.746 Å, c = 11.159 Å
   Ca (0.846, 0.750, 0.134): 6 Si at 2.99–3.12 Å, 7 Ca at 3.39–4.07 Å
   Ca (0.812, 0.750, 0.833): 5 Si at 3.15–3.51 Å, 8 Ca at 3.39–4.09 Å
   Ca (0.890, 0.750, 0.528): 6 Si at 3.04–3.57 Å, 9 Ca at 3.59–4.09 Å
   Si (0.569, 0.750, 0.819): 2 Si at 2.42 Å, 6 Ca at 3.04–3.51 Å
   Si (0.528, 0.750, 0.238): 3 Si at 2.42–2.50 Å, 6 Ca at 2.99–3.57 Å
   Si (0.543, 0.750, 0.461): 3 Si at 2.41–2.50 Å, 5 Ca at 3.03–3.15 Å
2) Cmcm, 46.8 Å³ per formula unit, energy above the lowest 0 meV/atom; a = 4.538 Å, b = 10.648 Å, c = 3.878 Å
   Ca (0.000, 0.361, 0.750): 7 Si at 3.07–3.18 Å, 8 Ca at 3.54–3.88 Å
   Si (0.000, 0.070, 0.750): 2 Si at 2.45 Å, 7 Ca at 3.07–3.18 Å